Mg14TiCr polymorphs (calculated, ±10 kJ/mol)

1) P-6m2, 345.7 Å³ per formula unit, energy above the lowest 6.1 kJ/mol
   Mg: 10 to 12 Mg at 3.05–3.26 Å, 0 to 2 Ti at 3.06–3.15 Å, 0 to 2 Cr at 3.07–3.15 Å
   Ti: 12 Mg at 3.06–3.15 Å
   Cr: 12 Mg at 3.07–3.15 Å
2) Amm2, 345.5 Å³ per formula unit, energy above the lowest 0.0 kJ/mol
   Mg: 8 to 12 Mg at 3.04–3.21 Å, 0 to 2 Ti at 3.02–3.18 Å, 0 to 2 Cr at 3.02–3.18 Å
   Ti: 10 Mg at 3.02–3.18 Å, 2 Cr at 3.13 Å
   Cr: 10 Mg at 3.02–3.18 Å, 2 Ti at 3.13 Å

Li24Cr11TiO36 polymorphs (±50 kJ/mol)

a) P1, 597.6 Å³ per formula unit, relative energy 0.0 kJ/mol; a = 4.988 Å, b = 10.371 Å, c = 12.779 Å, α = 112.8 °, β = 96.8 °, γ = 95.6 °
   Li: 6 O at 2.00–2.25 Å
   Ti: 6 O at 1.91–2.01 Å
   Cr: 6 O at 1.82–1.99 Å
   O: 0 to 1 Ti at 1.91–2.01 Å, 1 to 2 Cr at 1.82–1.99 Å, 4 Li at 2.00–2.25 Å
b) P1, 599.1 Å³ per formula unit, relative energy 5.8 kJ/mol; a = 8.544 Å, b = 8.570 Å, c = 9.561 Å, α = 98.2 °, β = 90.1 °, γ = 119.8 °
   Li: 6 O at 1.98–2.26 Å
   Ti: 6 O at 1.94 Å
   Cr: 6 O at 1.80–2.02 Å
   O: 1 to 2 Cr at 1.80–2.02 Å, 4 Li at 1.98–2.26 Å, 0 to 1 Ti at 1.94 Å

Li24Cr7Ti5O36 polymorphs (±7 meV/atom)

A) P1, 608.6 Å³ per formula unit, energy above the lowest 1 meV/atom
   Li: 6 O at 1.99–2.27 Å
   Ti: 6 O at 1.88–2.05 Å, 0 to 1 Ti at 2.89 Å
   Cr: 6 O at 1.81–2.00 Å
   O: 0 to 2 Cr at 1.81–2.00 Å, 0 to 2 Ti at 1.88–2.05 Å, 4 Li at 1.99–2.27 Å
B) P1, 607.3 Å³ per formula unit, energy above the lowest 5 meV/atom
   Li: 6 O at 1.98–2.26 Å
   Ti: 6 O at 1.91–1.99 Å
   Cr: 6 O at 1.84–1.97 Å
   O: 0 to 1 Ti at 1.91–1.99 Å, 1 to 2 Cr at 1.84–1.97 Å, 4 Li at 1.98–2.26 Å
C) P1, 608.4 Å³ per formula unit, energy above the lowest 1 meV/atom
   Li: 6 O at 1.98–2.29 Å
   Ti: 6 O at 1.89–2.05 Å, 0 to 1 Ti at 2.89 Å
   Cr: 6 O at 1.82–1.99 Å
   O: 0 to 2 Cr at 1.82–1.99 Å, 0 to 2 Ti at 1.89–2.05 Å, 4 Li at 1.98–2.29 Å
D) P1, 608.0 Å³ per formula unit, energy above the lowest 3 meV/atom
   Li: 6 O at 1.96–2.27 Å
   Ti: 6 O at 1.89–2.04 Å
   Cr: 6 O at 1.82–1.99 Å
   O: 1 to 2 Cr at 1.82–1.99 Å, 0 to 1 Ti at 1.89–2.04 Å, 4 Li at 1.96–2.27 Å
E) P1, 608.5 Å³ per formula unit, energy above the lowest 0 meV/atom
   Li: 6 O at 1.98–2.27 Å
   Ti: 6 O at 1.89–2.04 Å
   Cr: 6 O at 1.83–1.98 Å
   O: 0 to 2 Ti at 1.89–2.04 Å, 0 to 2 Cr at 1.83–1.98 Å, 4 Li at 1.98–2.27 Å

CuCrTiS4 polymorphs (±1.1 kcal/mol)

1) P2_1/m, 115.3 Å³ per formula unit, relative energy 13.8 kcal/mol
   Ti: 6 S at 2.41–2.46 Å
   Cr: 6 S at 2.35–2.44 Å
   Cu: 6 S at 2.39–2.56 Å
   S: 0 to 3 Cr at 2.35–2.44 Å, 1 to 2 Cu at 2.39–2.56 Å, 0 to 3 Ti at 2.41–2.46 Å
2) P-1, 118.7 Å³ per formula unit, relative energy 12.4 kcal/mol
   Ti: 6 S at 2.37–2.57 Å
   Cr: 6 S at 2.36–2.47 Å
   Cu: 4 S at 2.21–2.28 Å
   S: 1 Cu at 2.21–2.28 Å, 1 to 2 Ti at 2.37–2.57 Å, 1 to 2 Cr at 2.36–2.47 Å
3) Cm, 116.3 Å³ per formula unit, relative energy 9.8 kcal/mol
   Ti: 6 S at 2.36–2.48 Å
   Cr: 6 S at 2.39–2.42 Å
   Cu: 6 S at 2.42–2.51 Å
   S: 1 to 2 Ti at 2.36–2.48 Å, 1 to 2 Cr at 2.39–2.42 Å, 1 to 2 Cu at 2.42–2.51 Å
4) Pmc2_1, 125.3 Å³ per formula unit, relative energy 27.7 kcal/mol
   Ti: 4 to 6 S at 2.24–2.62 Å
   Cr: 6 S at 2.37–2.45 Å
   Cu: 3 to 6 S at 2.21–2.59 Å
   S: 1 to 2 Cr at 2.37–2.45 Å, 1 to 2 Ti at 2.24–2.62 Å, 0 to 2 Cu at 2.21–2.59 Å
5) P2/m, 116.5 Å³ per formula unit, relative energy 9.9 kcal/mol
   Ti: 6 S at 2.35–2.48 Å
   Cr: 6 S at 2.39–2.43 Å
   Cu: 6 S at 2.43–2.51 Å
   S: 1 to 2 Ti at 2.35–2.48 Å, 1 to 2 Cr at 2.39–2.43 Å, 1 to 2 Cu at 2.43–2.51 Å
6) Ima2, 121.5 Å³ per formula unit, relative energy 0.0 kcal/mol
   Ti: 6 S at 2.37–2.50 Å
   Cr: 6 S at 2.40 Å
   Cu: 4 S at 2.25 Å
   S: 1 Cu at 2.25 Å, 1 to 2 Ti at 2.37–2.50 Å, 1 to 2 Cr at 2.40 Å
7) P2/m, 117.0 Å³ per formula unit, relative energy 10.8 kcal/mol
   Ti: 6 S at 2.42 Å
   Cr: 6 S at 2.41 Å
   Cu: 6 S at 2.42–2.51 Å
   S: 1 to 2 Cr at 2.41 Å, 1 to 2 Ti at 2.42 Å, 1 to 2 Cu at 2.42–2.51 Å
8) P1, 121.8 Å³ per formula unit, relative energy 21.4 kcal/mol
   Ti: 6 S at 2.24–2.79 Å
   Cr: 6 S at 2.32–2.53 Å
   Cu: 3 to 5 S at 2.19–2.56 Å
   S: 0 to 2 Cu at 2.19–2.56 Å, 0 to 3 Cr at 2.32–2.53 Å, 0 to 3 Ti at 2.24–2.79 Å